Crystal structures (computed, ±0.05 eV per atom)

KCrH24S2O20
Space group Pa-3 (No. 205), 192 atoms in the conventional cell
Cell: a = 12.167 Å
K ×4; neighbours 6 O at 2.89 Å
Cr ×4; neighbours 6 O at 1.96 Å
H ×24; neighbours 1 O at 0.99 Å
H ×24; neighbours 1 O at 1.00 Å
H ×24; neighbours 1 O at 0.98 Å
H ×24; neighbours 1 O at 0.98 Å
S ×8; neighbours 4 O at 1.47 Å
O ×8; neighbours 1 S at 1.48 Å
O ×24; neighbours 1 S at 1.47 Å
O ×24; neighbours 2 H at 0.99 Å, 1 Cr at 1.96 Å
O ×24; neighbours 2 H at 0.98 Å, 1 K at 2.89 Å
Volume 450.3 Å³ per formula unit, formation energy -63.64 eV per formula unit

---

K2ZnCr2H4O10
Space group C2/c (No. 15), 76 atoms in the conventional cell
Cell: a = 14.932 Å, b = 5.644 Å, c = 12.209 Å, β = 117.25 °
K ×8; neighbours 10 O at 2.70–3.51 Å
Zn ×4; neighbours 6 O at 2.06–2.13 Å
Cr ×8; neighbours 4 O at 1.63–1.68 Å
H ×8; neighbours 1 O at 0.98 Å
H ×8; neighbours 1 O at 0.97 Å
O ×8; neighbours 1 Cr at 1.63 Å, 2 K at 2.70–2.76 Å
O ×8; neighbours 1 Cr at 1.64 Å, 3 K at 2.91–3.29 Å
O ×8; neighbours 1 Cr at 1.66 Å, 1 Zn at 2.13 Å, 2 K at 2.74–3.51 Å
O ×8; neighbours 1 Cr at 1.68 Å, 1 Zn at 2.06 Å, 2 K at 2.72–2.76 Å
O ×8; neighbours 2 H at 0.97 Å, 1 Zn at 2.10 Å, 1 K at 2.76 Å
Volume 228.7 Å³ per formula unit, formation energy -31.83 eV per formula unit

---

LaCrHO5
Space group P2_1/c (No. 14), 32 atoms in the conventional cell
Cell: a = 4.697 Å, b = 13.188 Å, c = 7.189 Å, β = 111.57 °
La ×4; neighbours 9 O at 2.47–2.70 Å
Cr ×4; neighbours 4 O at 1.61–1.69 Å
H ×4; neighbours 1 O at 0.97 Å
O ×4; neighbours 1 H at 0.97 Å, 3 La at 2.49–2.63 Å
O ×4; neighbours 1 Cr at 1.69 Å, 2 La at 2.53 Å
O ×4; neighbours 1 Cr at 1.63 Å, 1 La at 2.47 Å
O ×4; neighbours 1 Cr at 1.61 Å, 1 La at 2.56 Å
O ×4; neighbours 1 Cr at 1.65 Å, 2 La at 2.63–2.70 Å
Volume 103.5 Å³ per formula unit, formation energy -18.77 eV per formula unit

---

Li9Cr2H27O21
Space group P-1 (No. 2), 118 atoms in the conventional cell
Cell: a = 8.705 Å, b = 10.934 Å, c = 10.957 Å, α = 109.79 °, β = 90.68 °, γ = 112.52 °
Li ×2; neighbours 4 O at 1.92–2.16 Å
Li ×2; neighbours 5 O at 1.95–2.31 Å
Li ×2; neighbours 4 O at 1.92–2.05 Å
Li ×2; neighbours 5 O at 1.93–2.17 Å
Li ×2; neighbours 4 O at 1.95–2.14 Å
Li ×2; neighbours 4 O at 1.88–2.21 Å
Li ×2; neighbours 4 O at 1.97–2.07 Å
Li ×2; neighbours 4 O at 1.92–2.06 Å
Li ×2; neighbours 4 O at 1.93–2.11 Å
Cr ×2; neighbours 6 O at 1.94–2.03 Å
Cr ×2; neighbours 6 O at 1.98–2.01 Å
H ×2; neighbours 1 O at 0.96 Å
H ×2; neighbours 1 O at 0.97 Å
H ×2; neighbours 1 O at 0.98 Å
H ×2; neighbours 1 O at 0.98 Å
H ×2; neighbours 1 O at 0.97 Å
H ×2; neighbours 1 O at 0.96 Å
H ×2; neighbours 1 O at 0.97 Å
H ×2; neighbours 1 O at 0.96 Å
H ×2; neighbours 1 O at 1.00 Å
H ×2; neighbours 1 O at 0.96 Å
H ×2; neighbours 1 O at 0.96 Å
H ×2; neighbours 1 O at 0.97 Å
H ×2; neighbours 1 O at 1.02 Å
H ×2; neighbours 1 O at 0.98 Å
H ×2; neighbours 1 O at 0.99 Å
H ×2; neighbours 1 O at 1.00 Å
H ×2; neighbours 1 O at 0.97 Å
H ×2; neighbours 1 O at 1.02 Å
H ×2; neighbours 1 O at 0.98 Å
H ×2; neighbours 1 O at 0.96 Å
H ×2; neighbours 1 O at 0.96 Å
H ×2; neighbours 1 O at 1.00 Å
H ×2; neighbours 1 O at 0.98 Å
H ×2; neighbours 1 O at 0.97 Å
H ×2; neighbours 1 O at 0.96 Å
H ×2; neighbours 1 O at 0.96 Å
H ×2; neighbours 1 O at 0.96 Å
O ×2; neighbours 1 H at 0.97 Å, 3 Li at 1.92–2.31 Å
O ×2; neighbours 2 H at 1.00 Å, 1 Li at 1.92 Å
O ×2; neighbours 1 H at 0.96 Å, 2 Li at 1.93–2.00 Å, 1 Cr at 1.98 Å
O ×2; neighbours 2 H at 0.97–1.02 Å, 1 Li at 1.95 Å
O ×2; neighbours 1 H at 0.97 Å, 3 Li at 1.94–2.16 Å, 1 Cr at 2.00 Å
O ×2; neighbours 1 H at 0.96 Å, 1 Cr at 1.94 Å
O ×2; neighbours 1 H at 0.97 Å, 3 Li at 1.92–2.25 Å, 1 Cr at 1.98 Å
O ×2; neighbours 1 H at 0.96 Å, 2 Li at 1.93–2.01 Å, 1 Cr at 2.03 Å
O ×2; neighbours 1 H at 0.96 Å
O ×2; neighbours 1 H at 0.97 Å
O ×2; neighbours 1 H at 0.96 Å, 3 Li at 1.96–2.08 Å, 1 Cr at 1.99 Å
O ×2; neighbours 2 H at 0.98–1.02 Å, 1 Li at 1.93 Å
O ×2; neighbours 2 H at 0.98 Å, 1 Li at 2.04 Å
O ×2; neighbours 1 H at 0.96 Å, 2 Li at 1.92–1.97 Å, 1 Cr at 1.98 Å
O ×2; neighbours 1 H at 0.96 Å, 2 Li at 1.88–1.97 Å, 1 Cr at 1.99 Å
O ×2; neighbours 2 H at 0.98–1.00 Å, 2 Li at 1.97–2.11 Å
O ×2; neighbours 1 H at 0.96 Å, 2 Li at 1.95–2.17 Å, 1 Cr at 2.01 Å
O ×2; neighbours 1 H at 0.96 Å, 1 Cr at 2.01 Å, 3 Li at 2.07–2.14 Å
O ×2; neighbours 2 H at 0.98 Å, 1 Li at 2.07 Å
O ×2; neighbours 1 H at 0.96 Å, 3 Li at 2.00–2.07 Å, 1 Cr at 2.02 Å
O ×2; neighbours 1 H at 0.97 Å, 3 Li at 1.93–2.21 Å, 1 Cr at 1.98 Å
Volume 447.2 Å³ per formula unit, formation energy -87.88 eV per formula unit

---

Li2Cr2H4O9
Space group C2/c (No. 15), 68 atoms in the conventional cell
Cell: a = 7.445 Å, b = 7.706 Å, c = 12.649 Å, β = 96.70 °
Li ×4; neighbours 6 O at 2.07–2.14 Å
Li ×4; neighbours 5 O at 1.98–2.20 Å
Cr ×8; neighbours 4 O at 1.60–1.79 Å
H ×8; neighbours 1 O at 0.97 Å
H ×8; neighbours 1 O at 0.97 Å
O ×4; neighbours 2 Cr at 1.79 Å, 1 Li at 2.00 Å
O ×8; neighbours 1 Cr at 1.62 Å, 1 Li at 2.20 Å
O ×8; neighbours 1 Cr at 1.62 Å, 1 Li at 2.14 Å
O ×8; neighbours 1 Cr at 1.60 Å, 1 Li at 2.07 Å
O ×8; neighbours 2 H at 0.97 Å, 2 Li at 1.98–2.11 Å
Volume 180.2 Å³ per formula unit, formation energy -27.72 eV per formula unit

---

Li2Cr2H4O9
Space group P1 (No. 1), 34 atoms in the conventional cell
Cell: a = 6.808 Å, b = 7.293 Å, c = 9.273 Å, α = 86.27 °, β = 84.51 °, γ = 62.64 °
Li ×1; neighbours 4 O at 1.97–2.02 Å
Li ×1; neighbours 4 O at 1.87–1.98 Å
Li ×1; neighbours 4 O at 1.92–2.01 Å
Li ×1; neighbours 4 O at 1.93–2.03 Å
Cr ×1; neighbours 4 O at 1.60–1.79 Å
Cr ×1; neighbours 4 O at 1.60–1.80 Å
Cr ×1; neighbours 4 O at 1.60–1.79 Å
Cr ×1; neighbours 4 O at 1.60–1.78 Å
H ×1; neighbours 1 O at 0.98 Å
H ×1; neighbours 1 O at 0.98 Å
H ×1; neighbours 1 O at 0.98 Å
H ×1; neighbours 1 O at 0.98 Å
H ×1; neighbours 1 O at 0.97 Å
H ×1; neighbours 1 O at 0.97 Å
H ×1; neighbours 1 O at 0.98 Å
H ×1; neighbours 1 O at 0.97 Å
O ×1; neighbours 2 Cr at 1.79 Å
O ×1; neighbours 2 Cr at 1.78–1.80 Å
O ×1; neighbours 1 Cr at 1.64 Å, 1 Li at 2.02 Å
O ×1; neighbours 1 Cr at 1.63 Å, 1 Li at 1.94 Å
O ×1; neighbours 1 Cr at 1.60 Å
O ×1; neighbours 1 Cr at 1.60 Å
O ×1; neighbours 1 Cr at 1.62 Å, 1 Li at 1.92 Å
O ×1; neighbours 1 Cr at 1.62 Å, 1 Li at 1.93 Å
O ×1; neighbours 1 Cr at 1.61 Å, 1 Li at 1.95 Å
O ×1; neighbours 1 Cr at 1.64 Å, 2 Li at 1.98–2.01 Å
O ×1; neighbours 1 Cr at 1.60 Å
O ×1; neighbours 1 Cr at 1.60 Å
O ×1; neighbours 1 Cr at 1.64 Å, 1 Li at 1.93 Å
O ×1; neighbours 1 Cr at 1.62 Å, 1 Li at 1.98 Å
O ×1; neighbours 2 H at 0.98 Å, 2 Li at 1.96–2.01 Å
O ×1; neighbours 2 H at 0.98 Å, 2 Li at 1.98–2.01 Å
O ×1; neighbours 2 H at 0.97 Å, 2 Li at 1.97–2.03 Å
O ×1; neighbours 2 H at 0.97 Å, 1 Li at 1.87 Å
Volume 203.4 Å³ per formula unit, formation energy -27.24 eV per formula unit

---

Li2CrH4O6
Space group P2_12_12_1 (No. 19), 52 atoms in the conventional cell
Cell: a = 5.457 Å, b = 7.714 Å, c = 11.861 Å
Li ×4; neighbours 4 O at 1.92–1.95 Å
Li ×4; neighbours 5 O at 2.00–2.11 Å
Cr ×4; neighbours 4 O at 1.62–1.66 Å
H ×4; neighbours 1 O at 0.98 Å
H ×4; neighbours 1 O at 0.97 Å
H ×4; neighbours 1 O at 0.97 Å
H ×4; neighbours 1 O at 0.98 Å
O ×4; neighbours 2 H at 0.97 Å, 2 Li at 2.08–2.11 Å
O ×4; neighbours 2 H at 0.97 Å, 2 Li at 2.03–2.06 Å
O ×4; neighbours 1 Cr at 1.65 Å, 1 Li at 1.95 Å
O ×4; neighbours 1 Cr at 1.66 Å, 1 Li at 1.92 Å
O ×4; neighbours 1 Cr at 1.66 Å, 2 Li at 1.93–2.00 Å
O ×4; neighbours 1 Cr at 1.62 Å, 1 Li at 1.93 Å
Volume 124.8 Å³ per formula unit, formation energy -21.20 eV per formula unit

---

LiCrH5P2O9
Space group Pna2_1 (No. 33), 72 atoms in the conventional cell
Cell: a = 14.643 Å, b = 6.922 Å, c = 7.627 Å
Li ×4; neighbours 3 O at 1.92–2.04 Å
Cr ×4; neighbours 5 O at 2.02–2.34 Å
P ×4; neighbours 4 O at 1.50–1.62 Å
P ×4; neighbours 4 O at 1.49–1.58 Å
H ×4; neighbours 1 O at 1.04 Å
H ×4; neighbours 1 O at 0.97 Å
H ×4; neighbours 1 O at 0.97 Å
H ×4; neighbours 1 O at 0.97 Å
H ×4; neighbours 1 O at 0.97 Å
O ×4; neighbours 1 P at 1.53 Å, 1 Li at 1.94 Å
O ×4; neighbours 1 H at 1.04 Å, 1 P at 1.58 Å, 1 Li at 2.04 Å
O ×4; neighbours 2 H at 0.97 Å, 1 Cr at 2.34 Å
O ×4; neighbours 2 P at 1.58–1.62 Å
O ×4; neighbours 1 P at 1.49 Å, 1 Cr at 2.03 Å
O ×4; neighbours 1 P at 1.50 Å, 1 Cr at 2.02 Å
O ×4; neighbours 2 H at 0.97 Å, 1 Li at 1.92 Å
O ×4; neighbours 1 P at 1.51 Å, 1 Cr at 2.04 Å
O ×4; neighbours 1 P at 1.50 Å, 1 Cr at 2.06 Å
Volume 193.2 Å³ per formula unit, formation energy -33.99 eV per formula unit